## Polymorphs of Li8Mn5Fe3B8O24 (computed, from a machine-learned potential, ±7 kcal/mol)

a) P1, 476.2 Å³ per formula unit, relative energy 4.7 kcal/mol
   Li: 4 O at 1.88–2.03 Å
   Mn: 5 O at 2.05–2.32 Å
   Fe: 5 O at 1.98–2.32 Å
   B: 3 O at 1.37–1.39 Å
   O: 1 B at 1.37–1.39 Å, 1 to 2 Li at 1.88–2.03 Å, 0 to 2 Fe at 1.98–2.32 Å, 0 to 2 Mn at 2.05–2.32 Å

b) P1, 469.1 Å³ per formula unit, relative energy 0.0 kcal/mol
   Li: 4 O at 1.86–2.05 Å
   Mn: 5 O at 2.05–2.25 Å
   Fe: 5 O at 1.96–2.23 Å
   B: 3 O at 1.37–1.39 Å
   O: 1 B at 1.37–1.39 Å, 1 to 2 Li at 1.86–2.05 Å, 0 to 2 Fe at 1.96–2.23 Å, 0 to 2 Mn at 2.05–2.25 Å

c) P1, 476.3 Å³ per formula unit, relative energy 4.1 kcal/mol
   Li: 4 O at 1.89–2.03 Å
   Mn: 5 O at 2.05–2.32 Å
   Fe: 5 O at 1.97–2.34 Å
   B: 3 O at 1.36–1.39 Å
   O: 1 B at 1.36–1.39 Å, 1 to 2 Li at 1.89–2.03 Å, 0 to 2 Fe at 1.97–2.34 Å, 0 to 2 Mn at 2.05–2.32 Å

## Crystal structures (±0.03 eV/atom)

Li3Fe8B8O24
Space group P1 (No. 1), 43 atoms in the conventional cell
Cell: a = 5.137 Å, b = 8.929 Å, c = 9.927 Å, α = 89.93 °, β = 89.58 °, γ = 89.72 °
Li ×1 at 0.1458 0.1792 0.6599; neighbours 4 O at 1.90–2.03 Å
Li ×1 at 0.1872 0.1694 0.1596; neighbours 4 O at 1.88–2.11 Å
Li ×1 at 0.3369 0.3349 0.3903; neighbours 5 O at 1.96–2.43 Å
Fe ×1 at 0.1562 0.8301 0.6318; neighbours 5 O at 1.85–2.06 Å
Fe ×1 at 0.1938 0.5061 0.1288; neighbours 5 O at 1.97–2.15 Å
Fe ×1 at 0.3210 0.9958 0.8775; neighbours 5 O at 1.87–2.09 Å
Fe ×1 at 0.3380 0.6700 0.3741; neighbours 5 O at 1.84–2.08 Å
Fe ×1 at 0.6518 0.3498 0.6294; neighbours 5 O at 1.95–2.17 Å
Fe ×1 at 0.6686 0.9910 0.1288; neighbours 5 O at 1.82–2.06 Å
Fe ×1 at 0.8342 0.1497 0.3840; neighbours 5 O at 1.94–2.23 Å
Fe ×1 at 0.8315 0.4986 0.8841; neighbours 5 O at 1.84–2.03 Å
B ×1 at 0.1531 0.4975 0.6209; neighbours 3 O at 1.36–1.39 Å
B ×1 at 0.1585 0.8366 0.1293; neighbours 3 O at 1.33–1.42 Å
B ×1 at 0.3420 0.9975 0.3780; neighbours 3 O at 1.36–1.38 Å
B ×1 at 0.3409 0.6662 0.8787; neighbours 3 O at 1.33–1.41 Å
B ×1 at 0.6670 0.0036 0.6348; neighbours 3 O at 1.34–1.42 Å
B ×1 at 0.6833 0.3221 0.1298; neighbours 3 O at 1.36–1.41 Å
B ×1 at 0.8317 0.4971 0.3731; neighbours 3 O at 1.34–1.41 Å
B ×1 at 0.8120 0.1690 0.8754; neighbours 3 O at 1.37–1.39 Å
O ×1 at 0.0992 0.4994 0.3405; neighbours 1 B at 1.41 Å, 1 Li at 1.97 Å, 2 Fe at 1.99–2.15 Å
O ×1 at 0.0729 0.1479 0.8550; neighbours 1 B at 1.37 Å, 1 Fe at 1.87 Å, 1 Li at 1.99 Å
O ×1 at 0.2195 0.7971 0.8303; neighbours 1 B at 1.41 Å, 2 Fe at 1.91–2.02 Å
O ×1 at 0.2328 0.8711 0.4348; neighbours 1 B at 1.38 Å, 2 Fe at 1.97–2.03 Å
O ×1 at 0.2101 0.1298 0.3685; neighbours 1 B at 1.36 Å, 1 Fe at 1.94 Å, 2 Li at 1.96–2.11 Å
O ×1 at 0.1833 0.5546 0.9275; neighbours 1 B at 1.37 Å, 2 Fe at 1.93–2.05 Å
O ×1 at 0.2796 0.3647 0.5965; neighbours 1 B at 1.37 Å, 2 Li at 1.90–2.08 Å, 1 Fe at 1.95 Å
O ×1 at 0.2965 0.9646 0.0839; neighbours 1 B at 1.42 Å, 2 Fe at 1.98–2.07 Å, 1 Li at 2.05 Å
O ×1 at 0.2618 0.6314 0.5773; neighbours 1 B at 1.39 Å, 2 Fe at 1.93–2.08 Å
O ×1 at 0.2977 0.7184 0.1793; neighbours 1 B at 1.37 Å, 2 Fe at 1.99–2.04 Å
O ×1 at 0.4209 0.3297 0.1487; neighbours 1 B at 1.36 Å, 2 Li at 1.88–2.43 Å, 1 Fe at 1.97 Å
O ×1 at 0.3989 0.0076 0.6703; neighbours 1 B at 1.42 Å, 1 Li at 2.01 Å, 2 Fe at 2.06–2.09 Å
O ×1 at 0.5893 0.9883 0.3253; neighbours 1 B at 1.37 Å, 2 Fe at 1.99–2.01 Å
O ×1 at 0.5996 0.6559 0.8790; neighbours 1 B at 1.33 Å, 1 Fe at 1.84 Å
O ×1 at 0.6917 0.3003 0.8409; neighbours 1 B at 1.37 Å, 2 Fe at 1.96–2.16 Å
O ×1 at 0.7223 0.3634 0.4143; neighbours 1 B at 1.38 Å, 2 Fe at 2.01–2.17 Å, 1 Li at 2.01 Å
O ×1 at 0.6869 0.6228 0.3677; neighbours 1 B at 1.34 Å, 1 Fe at 1.84 Å
O ×1 at 0.6633 0.0530 0.9287; neighbours 1 B at 1.39 Å, 2 Fe at 1.91–2.06 Å
O ×1 at 0.8286 0.4383 0.0807; neighbours 1 B at 1.37 Å, 2 Fe at 2.02 Å
O ×1 at 0.8061 0.8763 0.6434; neighbours 1 B at 1.34 Å, 1 Fe at 1.85 Å
O ×1 at 0.7813 0.1354 0.5926; neighbours 1 B at 1.38 Å, 1 Li at 2.03 Å, 2 Fe at 2.06–2.09 Å
O ×1 at 0.8173 0.1892 0.1627; neighbours 1 B at 1.41 Å, 1 Li at 1.91 Å, 2 Fe at 1.96–2.23 Å
O ×1 at 0.8994 0.8363 0.1215; neighbours 1 B at 1.33 Å, 1 Fe at 1.82 Å
O ×1 at 0.9163 0.5001 0.6838; neighbours 1 B at 1.36 Å, 2 Fe at 1.99–2.03 Å
Volume 455.3 Å³ per formula unit, formation energy −2.154 eV/atom

Li3Fe4B4O12
Space group Pc (No. 7), 46 atoms in the conventional cell
Cell: a = 5.163 Å, b = 8.830 Å, c = 10.082 Å, β = 91.73 °
Li ×2 at 0.3463 0.4859 0.8360; neighbours 4 O at 1.88–2.05 Å
Li ×2 at 0.6670 0.4950 0.0816; neighbours 4 O at 1.94–1.98 Å
Li ×2 at 0.1456 0.0043 0.5795; neighbours 4 O at 1.90–2.00 Å
Fe ×2 at 0.1649 0.3398 0.1120; neighbours 5 O at 1.98–2.19 Å
Fe ×2 at 0.8474 0.3192 0.3597; neighbours 5 O at 1.96–2.39 Å
Fe ×2 at 0.3324 0.1465 0.8679; neighbours 5 O at 1.92–2.18 Å
Fe ×2 at 0.6631 0.1686 0.6293; neighbours 5 O at 1.88–2.01 Å
B ×2 at 0.1711 0.3270 0.6288; neighbours 3 O at 1.37–1.39 Å
B ×2 at 0.3289 0.1817 0.3811; neighbours 3 O at 1.35–1.39 Å
B ×2 at 0.8321 0.3401 0.8697; neighbours 3 O at 1.37–1.39 Å
B ×2 at 0.6580 0.1616 0.1177; neighbours 3 O at 1.37–1.39 Å
O ×2 at 0.3185 0.4557 0.6346; neighbours 1 B at 1.37 Å, 2 Li at 1.94–2.05 Å, 1 Fe at 1.98 Å
O ×2 at 0.0965 0.3333 0.8989; neighbours 1 B at 1.39 Å, 1 Li at 1.98 Å, 2 Fe at 2.08–2.17 Å
O ×2 at 0.6967 0.4707 0.8896; neighbours 1 B at 1.37 Å, 2 Li at 1.88–1.96 Å, 1 Fe at 2.04 Å
O ×2 at 0.2199 0.3125 0.3272; neighbours 1 B at 1.39 Å, 1 Li at 1.90 Å, 2 Fe at 1.96–2.19 Å
O ×2 at 0.2855 0.1873 0.6557; neighbours 1 B at 1.39 Å, 1 Li at 1.92 Å, 2 Fe at 1.98–2.18 Å
O ×2 at 0.7792 0.2979 0.1484; neighbours 1 B at 1.39 Å, 1 Li at 1.95 Å, 2 Fe at 2.07–2.16 Å
O ×2 at 0.9110 0.3327 0.5957; neighbours 1 B at 1.37 Å, 2 Fe at 1.97–2.39 Å, 1 Li at 1.98 Å
O ×2 at 0.3983 0.1599 0.0811; neighbours 1 B at 1.38 Å, 1 Li at 1.95 Å, 2 Fe at 2.02–2.17 Å
O ×2 at 0.1881 0.0529 0.3874; neighbours 1 B at 1.35 Å, 1 Fe at 1.92 Å, 1 Li at 2.00 Å
O ×2 at 0.5779 0.1907 0.4347; neighbours 1 B at 1.38 Å, 2 Fe at 1.96–2.01 Å
O ×2 at 0.6994 0.2131 0.8225; neighbours 1 B at 1.39 Å, 2 Fe at 1.99–2.05 Å
O ×2 at 0.7966 0.0294 0.1247; neighbours 1 B at 1.37 Å, 1 Fe at 1.88 Å, 1 Li at 1.90 Å
Volume 229.7 Å³ per formula unit, formation energy −2.216 eV/atom

Li3Fe4B4O12
Space group P1 (No. 1), 46 atoms in the conventional cell
Cell: a = 5.159 Å, b = 8.936 Å, c = 9.905 Å, α = 90.06 °, β = 90.95 °, γ = 90.11 °
Li ×1 at 0.6524 0.0101 0.0838; neighbours 4 O at 1.91–2.03 Å
Li ×1 at 0.1648 0.4916 0.1227; neighbours 5 O at 1.91–2.45 Å
Li ×1 at 0.8323 0.4931 0.3397; neighbours 4 O at 1.88–2.06 Å
Li ×1 at 0.8554 0.5195 0.8312; neighbours 4 O at 1.90–2.00 Å
Li ×1 at 0.3324 0.9876 0.3483; neighbours 4 O at 1.88–2.05 Å
Li ×1 at 0.6515 0.0041 0.5970; neighbours 4 O at 1.89–2.12 Å
Fe ×1 at 0.1595 0.1552 0.1207; neighbours 5 O at 1.95–2.22 Å
Fe ×1 at 0.8373 0.1598 0.3729; neighbours 5 O at 1.96–2.18 Å
Fe ×1 at 0.3416 0.3235 0.8651; neighbours 5 O at 1.89–2.11 Å
Fe ×1 at 0.6620 0.3498 0.6162; neighbours 5 O at 1.94–2.25 Å
Fe ×1 at 0.3339 0.6562 0.3682; neighbours 5 O at 1.94–2.24 Å
Fe ×1 at 0.1608 0.8251 0.6240; neighbours 5 O at 1.88–2.12 Å
Fe ×1 at 0.6646 0.6676 0.1120; neighbours 5 O at 1.96–2.20 Å
Fe ×1 at 0.8373 0.8559 0.8676; neighbours 5 O at 1.94–2.19 Å
B ×1 at 0.1597 0.1563 0.6259; neighbours 3 O at 1.37 Å
B ×1 at 0.3343 0.3299 0.3649; neighbours 3 O at 1.37–1.39 Å
B ×1 at 0.8268 0.1799 0.8757; neighbours 3 O at 1.35–1.40 Å
B ×1 at 0.6627 0.3308 0.1220; neighbours 3 O at 1.37–1.39 Å
B ×1 at 0.3395 0.6565 0.8661; neighbours 3 O at 1.38 Å
B ×1 at 0.6683 0.6786 0.6216; neighbours 3 O at 1.35–1.40 Å
B ×1 at 0.1643 0.8320 0.1224; neighbours 3 O at 1.38 Å
B ×1 at 0.8277 0.8305 0.3755; neighbours 3 O at 1.37–1.39 Å
O ×1 at 0.2889 0.0224 0.6164; neighbours 1 B at 1.37 Å, 1 Fe at 1.88 Å, 1 Li at 1.89 Å
O ×1 at 0.0858 0.1791 0.9116; neighbours 1 B at 1.38 Å, 2 Fe at 1.91–2.11 Å
O ×1 at 0.6831 0.0534 0.8835; neighbours 1 B at 1.35 Å, 1 Fe at 1.94 Å, 1 Li at 2.03 Å
O ×1 at 0.2206 0.1922 0.3405; neighbours 1 B at 1.38 Å, 1 Li at 1.92 Å, 2 Fe at 2.03–2.22 Å
O ×1 at 0.2977 0.2808 0.6694; neighbours 1 B at 1.38 Å, 2 Fe at 1.98–2.05 Å
O ×1 at 0.7807 0.1974 0.1576; neighbours 1 B at 1.38 Å, 1 Li at 1.94 Å, 2 Fe at 2.03–2.17 Å
O ×1 at 0.9003 0.1665 0.5914; neighbours 1 B at 1.38 Å, 1 Li at 1.94 Å, 2 Fe at 2.07–2.18 Å
O ×1 at 0.4075 0.3282 0.0757; neighbours 1 B at 1.39 Å, 1 Li at 1.98 Å, 2 Fe at 2.06–2.11 Å
O ×1 at 0.1921 0.4569 0.3442; neighbours 1 B at 1.37 Å, 2 Li at 1.88–2.22 Å, 1 Fe at 1.94 Å
O ×1 at 0.5935 0.3388 0.4041; neighbours 1 B at 1.39 Å, 1 Li at 1.96 Å, 2 Fe at 2.06–2.13 Å
O ×1 at 0.7137 0.3163 0.8400; neighbours 1 B at 1.40 Å, 2 Fe at 1.94–2.25 Å, 1 Li at 1.96 Å
O ×1 at 0.2137 0.5214 0.8789; neighbours 1 B at 1.38 Å, 1 Fe at 1.89 Å, 2 Li at 1.90–2.45 Å
O ×1 at 0.7952 0.4628 0.1340; neighbours 1 B at 1.37 Å, 2 Li at 1.93–2.06 Å, 1 Fe at 1.96 Å
O ×1 at 0.2733 0.6939 0.1468; neighbours 1 B at 1.38 Å, 1 Li at 1.91 Å, 2 Fe at 2.07–2.24 Å
O ×1 at 0.4149 0.6811 0.5762; neighbours 1 B at 1.38 Å, 2 Fe at 1.90–2.11 Å
O ×1 at 0.8026 0.5505 0.6368; neighbours 1 B at 1.35 Å, 1 Fe at 1.94 Å, 1 Li at 1.96 Å
O ×1 at 0.6001 0.6702 0.8976; neighbours 1 B at 1.38 Å, 1 Li at 2.00 Å, 2 Fe at 2.08–2.14 Å
O ×1 at 0.0892 0.8309 0.4124; neighbours 1 B at 1.39 Å, 1 Li at 1.99 Å, 2 Fe at 2.06–2.12 Å
O ×1 at 0.1962 0.7778 0.8205; neighbours 1 B at 1.39 Å, 2 Fe at 2.00–2.04 Å
O ×1 at 0.7138 0.6995 0.3314; neighbours 1 B at 1.38 Å, 1 Li at 1.95 Å, 2 Fe at 2.04–2.20 Å
O ×1 at 0.7879 0.8161 0.6508; neighbours 1 B at 1.40 Å, 1 Li at 1.90 Å, 2 Fe at 1.95–2.19 Å
O ×1 at 0.3135 0.9579 0.1431; neighbours 1 B at 1.38 Å, 2 Li at 1.91–2.05 Å, 1 Fe at 1.95 Å
O ×1 at 0.9066 0.8452 0.0824; neighbours 1 B at 1.39 Å, 1 Li at 1.97 Å, 2 Fe at 2.04–2.15 Å
O ×1 at 0.6860 0.9593 0.3883; neighbours 1 B at 1.37 Å, 2 Li at 1.88–2.12 Å, 1 Fe at 1.96 Å
Volume 228.3 Å³ per formula unit, formation energy −2.220 eV/atom